Relaxed crystal structure (computed, from a machine-learned potential, ±0.7 kcal/mol per atom)

### CN2S
Space group Pc (No. 7), 8 atoms in the conventional cell
Cell: a = 5.835 Å, b = 4.130 Å, c = 8.430 Å, β = 133.53 °
C ×2 at 0.4728 0.2222 0.5845; neighbours 1 N at 1.22 Å, 1 S at 1.57 Å
S ×2 at 0.2506 0.0074 0.5843; neighbours 1 C at 1.57 Å
N ×2 at 0.6432 0.3944 0.5847; neighbours 1 N at 1.19 Å, 1 C at 1.22 Å
N ×2 at 0.8088 0.5634 0.5848; neighbours 1 N at 1.19 Å
Volume 73.6 Å³ per formula unit, formation energy 107 kcal/mol